Polymorphs of C2H10NO4P (calculated, machine-learned potential, ±7 meV/atom)

a) P2_1, 149.4 Å³ per formula unit, energy above the lowest 1 meV/atom
   P: 4 O at 1.50–1.58 Å
   H: 0 to 1 N at 1.02 Å, 0 to 1 C at 1.08 Å, 0 to 1 O at 1.00–1.01 Å
   C: 3 H at 1.08 Å, 1 N at 1.48 Å
   N: 2 H at 1.02 Å, 2 C at 1.48 Å
   O: 0 to 1 H at 1.00–1.01 Å, 1 P at 1.50–1.58 Å
b) Pc, 151.0 Å³ per formula unit, energy above the lowest 0 meV/atom
   P: 4 O at 1.50–1.59 Å
   H: 0 to 1 O at 0.99–1.01 Å, 0 to 1 N at 1.02–1.04 Å, 0 to 1 C at 1.08 Å
   C: 3 H at 1.08 Å, 1 N at 1.48 Å
   N: 2 H at 1.02–1.04 Å, 2 C at 1.48 Å
   O: 1 P at 1.50–1.59 Å, 0 to 1 H at 0.99–1.01 Å
c) P2_1, 151.2 Å³ per formula unit, energy above the lowest 0 meV/atom
   P: 4 O at 1.50–1.59 Å
   H: 0 to 1 C at 1.08 Å, 0 to 1 N at 1.03 Å, 0 to 1 O at 0.99–1.01 Å
   C: 3 H at 1.08 Å, 1 N at 1.48 Å
   N: 2 H at 1.03 Å, 2 C at 1.48 Å
   O: 0 to 1 H at 0.99–1.01 Å, 1 P at 1.50–1.59 Å
d) P1, 151.1 Å³ per formula unit, energy above the lowest 0 meV/atom
   P: 4 O at 1.50–1.59 Å
   H: 0 to 1 C at 1.08 Å, 0 to 1 N at 1.02–1.04 Å, 0 to 1 O at 0.99–1.01 Å
   C: 3 H at 1.08 Å, 1 N at 1.48 Å
   N: 2 H at 1.02–1.04 Å, 2 C at 1.48 Å
   O: 1 P at 1.50–1.59 Å, 0 to 1 H at 0.99–1.01 Å
e) Pc, 151.9 Å³ per formula unit, energy above the lowest 12 meV/atom
   P: 4 O at 1.49–1.59 Å
   H: 0 to 1 O at 0.99–1.04 Å, 0 to 1 N at 1.02–1.04 Å, 0 to 1 C at 1.08 Å
   C: 3 H at 1.08 Å, 1 N at 1.48 Å
   N: 2 H at 1.02–1.04 Å, 2 C at 1.48 Å
   O: 0 to 1 H at 0.99–1.04 Å, 1 P at 1.49–1.59 Å